# Crystal structure (calculated, from a machine-learned potential, ±0.7 kcal/mol per atom)

### Rb2CrCl4
Space group P2_1/c (No. 14), 14 atoms in the conventional cell
Cell: a = 8.603 Å, b = 7.154 Å, c = 7.154 Å, β = 114.41 °
Rb ×4; neighbours 9 Cl at 3.22–3.59 Å
Cr ×2; neighbours 6 Cl at 2.38–2.68 Å
Cl ×4; neighbours 1 Cr at 2.43 Å, 5 Rb at 3.22–3.59 Å
Cl ×4; neighbours 2 Cr at 2.38–2.68 Å, 4 Rb at 3.35 Å
Volume 200.5 Å³ per formula unit, formation energy -313 kcal/mol

# Crystal structures

RbCrCl3
Space group P-1 (No. 2), 10 atoms in the conventional cell
Cell: a = 6.275 Å, b = 6.882 Å, c = 6.912 Å, α = 60.91 °, β = 88.85 °, γ = 85.49 °
Rb ×2 at 0.7604 0.3327 0.3392; neighbours 12 Cl at 3.29–4.18 Å
Cr ×1 at 0.5000 0.0000 0.0000; neighbours 6 Cl at 2.38–2.73 Å
Cr ×1 at 0.0000 0.0000 0.0000; neighbours 6 Cl at 2.39–2.73 Å
Cl ×2 at 0.2310 0.1598 0.1524; neighbours 2 Cr at 2.42 Å, 4 Rb at 3.50–4.05 Å
Cl ×2 at 0.1988 0.1629 0.6666; neighbours 2 Cr at 2.39–2.73 Å, 4 Rb at 3.35–4.08 Å
Cl ×2 at 0.3196 0.6657 0.1616; neighbours 2 Cr at 2.38–2.73 Å, 4 Rb at 3.29–4.18 Å
Volume 130.0 Å³ per formula unit, formation energy -206 kcal/mol

Sm8CrTe13Cl
Space group Cmc2_1 (No. 36), 92 atoms in the conventional cell
Cell: a = 4.221 Å, b = 26.483 Å, c = 23.757 Å
Sm ×4 at 0.0000 0.2748 0.4046; neighbours 8 Te at 3.12–3.46 Å, 5 Sm at 4.22–4.55 Å
Sm ×4 at 0.5000 0.3517 0.2177; neighbours 8 Te at 3.15–3.40 Å, 5 Sm at 4.22–4.61 Å
Sm ×4 at 0.5000 0.1923 0.2332; neighbours 7 Te at 3.11–3.16 Å, 6 Sm at 4.22–4.73 Å
Sm ×4 at 0.0000 0.0183 0.2223; neighbours 7 Te at 3.14–3.30 Å, 1 Cl at 3.14 Å, 2 Sm at 4.38–4.41 Å
Sm ×4 at 0.0000 0.4408 0.3969; neighbours 2 Cl at 2.82 Å, 6 Te at 3.21–3.27 Å, 2 Sm at 4.40–4.44 Å
Sm ×4 at 0.5000 0.4475 0.0557; neighbours 8 Te at 3.13–3.49 Å, 5 Sm at 4.22–4.61 Å
Sm ×4 at 0.5000 0.3928 0.8839; neighbours 1 Cl at 2.95 Å, 7 Te at 3.13–3.20 Å, 4 Sm at 4.33–4.73 Å
Sm ×4 at 0.0000 0.3681 0.5653; neighbours 8 Te at 3.14–3.55 Å, 5 Sm at 4.22–4.55 Å
Cr ×4 at 0.0000 0.2908 0.0593; neighbours 6 Te at 2.69–2.76 Å
Te ×4 at 0.0000 0.2445 0.6228; neighbours 2 Cr at 2.76 Å, 3 Sm at 3.11–3.55 Å
Te ×4 at 0.0000 0.4337 0.2592; neighbours 5 Sm at 3.18–3.27 Å
Te ×4 at 0.5000 0.2258 0.7649; neighbours 5 Sm at 3.12–3.32 Å
Te ×4 at 0.0000 0.0624 0.9992; neighbours 5 Sm at 3.21–3.33 Å
Te ×4 at 0.0000 0.1733 0.4963; neighbours 2 Cr at 2.76 Å, 3 Sm at 3.19–3.49 Å
Te ×4 at 0.0000 0.4822 0.6214; neighbours 5 Sm at 3.19–3.30 Å
Te ×4 at 0.0000 0.1311 0.1632; neighbours 5 Sm at 3.14–3.30 Å
Te ×4 at 0.5000 0.0849 0.2856; neighbours 5 Sm at 3.11–3.20 Å
Te ×4 at 0.0000 0.3048 0.8662; neighbours 5 Sm at 3.12–3.17 Å
Te ×4 at 0.0000 0.1438 0.8589; neighbours 5 Sm at 3.21–3.36 Å
Te ×4 at 0.0000 0.3768 0.1196; neighbours 1 Cr at 2.69 Å, 4 Sm at 3.20 Å
Te ×4 at 0.0000 0.4488 0.9586; neighbours 5 Sm at 3.13–3.27 Å
Te ×4 at 0.0000 0.2026 0.0020; neighbours 1 Cr at 2.71 Å, 4 Sm at 3.19 Å
Cl ×4 at 0.5000 0.4992 0.3527; neighbours 4 Sm at 2.82–3.14 Å
Volume 663.8 Å³ per formula unit, formation energy -855 kcal/mol